Relaxed crystal structures (computed, machine-learned potential, ±1.2 kcal/mol per atom)

ReNF6
Space group P2_1/c (No. 14), 32 atoms in the conventional cell
Cell: a = 5.173 Å, b = 9.045 Å, c = 9.682 Å, β = 109.16 °
Re ×4 at 0.1871 0.6082 0.2843; neighbours 1 N at 1.72 Å, 5 F at 1.84–1.87 Å
N ×4 at 0.4128 0.7278 0.4028; neighbours 1 F at 1.26 Å, 1 Re at 1.72 Å
F ×4 at 0.5690 0.6801 0.9888; neighbours 1 N at 1.26 Å
F ×4 at 0.9320 0.0160 0.6533; neighbours 1 Re at 1.87 Å
F ×4 at 0.8791 0.8029 0.8025; neighbours 1 Re at 1.84 Å
F ×4 at 0.1619 0.7820 0.6195; neighbours 1 Re at 1.85 Å
F ×4 at 0.4489 0.0086 0.7466; neighbours 1 Re at 1.85 Å
F ×4 at 0.1850 0.0285 0.9259; neighbours 1 Re at 1.85 Å
Volume 107.0 Å³ per formula unit, formation energy -275 kcal/mol

Tl10PbHf3Mo12O48
Space group R-3 (No. 148), 222 atoms in the conventional cell
Cell: a = 10.629 Å, c = 38.689 Å
Hf ×3 at 0.0000 0.0000 0.0000; neighbours 6 O at 2.07 Å
Hf ×6 at 0.0000 0.0000 0.2491; neighbours 6 O at 2.05–2.08 Å
Tl ×6 at 0.0000 0.0000 0.1495; neighbours 3 O at 2.73 Å
Tl ×6 at 0.3333 0.6667 0.0465; neighbours 6 O at 2.83–2.92 Å
Tl ×18 at 0.0524 0.7284 0.0874; neighbours 6 O at 2.78–3.07 Å
Mo ×18 at 0.7559 0.0606 0.3027; neighbours 4 O at 1.72–1.82 Å
Mo ×18 at 0.9854 0.3583 0.1305; neighbours 4 O at 1.73–1.84 Å
Pb ×3 at 0.3333 0.6667 0.1667; neighbours 6 O at 2.49 Å
O ×18 at 0.8182 0.9329 0.2191; neighbours 1 Mo at 1.84 Å, 1 Hf at 2.05 Å
O ×18 at 0.7322 0.2183 0.3023; neighbours 1 Mo at 1.82 Å, 1 Hf at 2.07 Å
O ×18 at 0.9244 0.1070 0.2805; neighbours 1 Mo at 1.82 Å, 1 Hf at 2.08 Å, 1 Tl at 3.00 Å
O ×18 at 0.0974 0.6805 0.0116; neighbours 1 Mo at 1.72 Å, 2 Tl at 2.92–3.06 Å
O ×18 at 0.0552 0.4161 0.0512; neighbours 1 Mo at 1.73 Å, 1 Tl at 2.83 Å
O ×18 at 0.9680 0.1995 0.1120; neighbours 1 Mo at 1.76 Å, 3 Tl at 2.73–3.07 Å
O ×18 at 0.1618 0.5023 0.1218; neighbours 1 Mo at 1.76 Å, 1 Pb at 2.49 Å, 1 Tl at 2.99 Å
O ×18 at 0.0056 0.7051 0.1584; neighbours 1 Mo at 1.73 Å, 1 Tl at 2.78 Å
Volume 1261.8 Å³ per formula unit, formation energy -3384 kcal/mol

CeNd3Si8
Space group P-4m2 (No. 115), 12 atoms in the conventional cell
Cell: a = 4.187 Å, c = 13.703 Å
Ce ×1 at 0.0000 0.0000 0.0000; neighbours 12 Si at 3.09–3.18 Å, 4 Nd at 4.02 Å, 4 Ce at 4.19 Å
Nd ×1 at 0.5000 0.5000 0.5000; neighbours 12 Si at 3.08–3.18 Å, 8 Nd at 4.00–4.19 Å
Nd ×2 at 0.5000 0.0000 0.2509; neighbours 12 Si at 3.08–3.18 Å, 6 Nd at 4.00–4.19 Å, 2 Ce at 4.02 Å
Si ×2 at 0.5000 0.5000 0.0850; neighbours 3 Si at 2.33–2.37 Å, 2 Nd at 3.09 Å, 4 Ce at 3.18 Å
Si ×2 at 0.0000 0.0000 0.5844; neighbours 3 Si at 2.31–2.37 Å, 6 Nd at 3.08–3.18 Å
Si ×2 at 0.0000 0.5000 0.1661; neighbours 3 Si at 2.32–2.37 Å, 2 Ce at 3.09 Å, 4 Nd at 3.18 Å
Si ×2 at 0.5000 0.0000 0.6649; neighbours 3 Si at 2.32–2.37 Å, 6 Nd at 3.08–3.18 Å
Volume 240.3 Å³ per formula unit, formation energy -188 kcal/mol

Mg6HfCu
Space group Amm2 (No. 38), 16 atoms in the conventional cell
Cell: a = 4.866 Å, b = 6.078 Å, c = 11.093 Å
Hf ×2 at 0.5000 0.5000 0.1861; neighbours 2 Cu at 2.83 Å, 10 Mg at 3.04–3.29 Å
Mg ×4 at 0.0000 0.7432 0.0795; neighbours 8 Mg at 2.96–3.21 Å, 2 Cu at 3.02–3.30 Å, 2 Hf at 3.08 Å
Mg ×2 at 0.0000 0.0000 0.3227; neighbours 10 Mg at 2.99–3.21 Å, 2 Cu at 3.04 Å
Mg ×4 at 0.5000 0.2541 0.4245; neighbours 8 Mg at 2.98–3.26 Å, 2 Hf at 3.04–3.29 Å, 2 Cu at 3.09 Å
Mg ×2 at 0.5000 0.0000 0.1658; neighbours 10 Mg at 2.99–3.26 Å, 2 Hf at 3.05 Å
Cu ×2 at 0.0000 0.5000 0.3170; neighbours 2 Hf at 2.83 Å, 10 Mg at 3.02–3.30 Å
Volume 164.0 Å³ per formula unit, formation energy 22 kcal/mol

CeRu2Al10
Space group Cmcm (No. 63), 52 atoms in the conventional cell
Cell: a = 9.051 Å, b = 10.252 Å, c = 9.131 Å
Ce ×4 at 0.0000 0.6236 0.7500; neighbours 16 Al at 3.17–3.64 Å, 4 Ru at 3.47 Å
Al ×8 at 0.2249 0.1359 0.2500; neighbours 2 Ru at 2.58 Å, 8 Al at 2.66–2.85 Å, 2 Ce at 3.20–3.64 Å
Al ×8 at 0.1490 0.8699 0.2500; neighbours 7 Al at 2.66–2.88 Å, 2 Ru at 2.75 Å, 1 Ce at 3.18 Å
Al ×8 at 0.0000 0.3398 0.8985; neighbours 2 Ru at 2.61 Å, 8 Al at 2.62–2.88 Å, 2 Ce at 3.21–3.23 Å
Al ×8 at 0.0000 0.8769 0.9498; neighbours 6 Al at 2.62–2.81 Å, 2 Ru at 2.65 Å, 1 Ce at 3.17 Å
Al ×8 at 0.2734 0.0000 0.0000; neighbours 2 Ru at 2.57 Å, 8 Al at 2.71–2.87 Å, 2 Ce at 3.32 Å
Ru ×8 at 0.2500 0.2500 0.0000; neighbours 10 Al at 2.57–2.75 Å, 2 Ce at 3.47 Å
Volume 211.8 Å³ per formula unit, formation energy -162 kcal/mol

Li2Mn5Ti2O12
Space group P2_1 (No. 4), 42 atoms in the conventional cell
Cell: a = 4.992 Å, b = 8.915 Å, c = 10.268 Å, β = 102.41 °
Li ×2 at 0.4969 0.9253 0.2726; neighbours 6 O at 1.99–2.41 Å
Li ×2 at 0.2538 0.5781 0.5035; neighbours 6 O at 1.99–2.26 Å
Ti ×2 at 0.7583 0.7517 0.5086; neighbours 6 O at 1.91–2.04 Å
Ti ×2 at 0.2461 0.7449 0.9969; neighbours 6 O at 1.90–2.02 Å, 1 Mn at 2.86 Å
Mn ×2 at 0.7533 0.9136 0.0166; neighbours 6 O at 1.91–2.19 Å
Mn ×2 at 0.2439 0.9262 0.4942; neighbours 6 O at 1.90–1.97 Å
Mn ×2 at 0.0046 0.7152 0.2650; neighbours 6 O at 2.08–2.36 Å
Mn ×2 at 0.7549 0.5778 0.9922; neighbours 6 O at 1.89–2.20 Å, 1 Ti at 2.86 Å
Mn ×2 at 0.4972 0.7682 0.7430; neighbours 6 O at 2.07–2.30 Å
O ×2 at 0.8807 0.8978 0.3880; neighbours 2 Mn at 1.92–2.23 Å, 1 Ti at 1.98 Å, 2 Li at 2.04–2.14 Å
O ×2 at 0.1233 0.8866 0.1149; neighbours 3 Mn at 1.92–2.34 Å, 1 Ti at 1.94 Å, 1 Li at 2.22 Å
O ×2 at 0.1290 0.7780 0.6039; neighbours 2 Mn at 1.90–2.07 Å, 1 Ti at 1.91 Å, 1 Li at 2.21 Å
O ×2 at 0.8808 0.7380 0.8939; neighbours 1 Ti at 1.90 Å, 3 Mn at 1.93–2.21 Å
O ×2 at 0.3856 0.9133 0.9091; neighbours 3 Mn at 1.93–2.30 Å, 1 Ti at 1.96 Å
O ×2 at 0.6031 0.9099 0.6022; neighbours 2 Mn at 1.90–2.07 Å, 1 Ti at 1.96 Å, 1 Li at 2.07 Å
O ×2 at 0.8640 0.5882 0.4063; neighbours 2 Mn at 1.91–2.08 Å, 1 Ti at 1.93 Å, 1 Li at 1.99 Å
O ×2 at 0.3752 0.7758 0.3911; neighbours 2 Mn at 1.91–2.09 Å, 2 Li at 1.99–2.26 Å, 1 Ti at 2.04 Å
O ×2 at 0.1235 0.5742 0.0916; neighbours 3 Mn at 1.90–2.36 Å, 1 Ti at 1.97 Å
O ×2 at 0.6264 0.7560 0.1136; neighbours 3 Mn at 1.91–2.20 Å, 1 Ti at 2.02 Å, 1 Li at 2.41 Å
O ×2 at 0.3979 0.6010 0.8850; neighbours 3 Mn at 1.89–2.21 Å, 1 Ti at 1.98 Å, 1 Li at 2.39 Å
O ×2 at 0.6375 0.5896 0.6099; neighbours 1 Ti at 1.95 Å, 2 Mn at 1.97–2.30 Å, 2 Li at 1.99–2.10 Å
Volume 223.1 Å³ per formula unit, formation energy -1155 kcal/mol